Relaxed crystal structures (computed, ±0.05 eV per atom)

NdFeSi
Space group P4/nmm (No. 129), 6 atoms in the conventional cell
Cell: a = 4.077 Å, c = 6.738 Å
Nd ×2; neighbours 4 Fe at 2.96 Å, 6 Si at 3.04–3.43 Å, 8 Nd at 3.78–4.08 Å
Fe ×2; neighbours 4 Si at 2.35 Å, 4 Fe at 2.88 Å, 4 Nd at 2.96 Å
Si ×2; neighbours 4 Fe at 2.35 Å, 6 Nd at 3.04–3.43 Å
Volume 56.0 Å³ per formula unit, formation energy -1.72 eV per formula unit
Same arrangement of atoms: SmFeP, SmRuSi, CeOsSi, NdRuGe

CsMnCrF6
Space group Imma (No. 74), 36 atoms in the conventional cell
Cell: a = 7.374 Å, b = 7.441 Å, c = 10.454 Å
Cs ×4; neighbours 18 F at 3.07–3.88 Å
Mn ×4; neighbours 6 F at 2.06–2.11 Å
Cr ×4; neighbours 6 F at 1.89–1.91 Å
F ×4; neighbours 2 Cr at 1.91 Å, 3 Cs at 3.37–3.81 Å
F ×4; neighbours 2 Mn at 2.06 Å, 3 Cs at 3.07–3.71 Å
F ×16; neighbours 1 Cr at 1.89 Å, 1 Mn at 2.11 Å, 3 Cs at 3.18–3.88 Å
Volume 143.4 Å³ per formula unit, formation energy -27.67 eV per formula unit

Tb2O3
Space group C2/m (No. 12), 30 atoms in the conventional cell
Cell: a = 13.917 Å, b = 3.521 Å, c = 8.651 Å, β = 100.03 °
Tb ×4; neighbours 7 O at 2.20–3.13 Å
Tb ×4; neighbours 7 O at 2.25–2.71 Å
Tb ×4; neighbours 7 O at 2.25–2.57 Å
O ×2; neighbours 6 Tb at 2.49–2.71 Å
O ×4; neighbours 4 Tb at 2.21–2.40 Å
O ×4; neighbours 5 Tb at 2.25–3.13 Å
O ×4; neighbours 4 Tb at 2.20–2.26 Å
O ×4; neighbours 5 Tb at 2.26–2.49 Å
Volume 69.6 Å³ per formula unit, formation energy -19.17 eV per formula unit

Ca5FeN4
Space group Pmmn (No. 59), 20 atoms in the conventional cell
Cell: a = 7.479 Å, b = 7.769 Å, c = 5.864 Å
Ca ×8; neighbours 4 N at 2.38–2.51 Å
Ca ×2; neighbours 4 N at 2.35–2.38 Å
Fe ×2; neighbours 4 N at 2.15–2.20 Å
N ×4; neighbours 1 Fe at 2.15 Å, 5 Ca at 2.35–2.51 Å
N ×4; neighbours 1 Fe at 2.20 Å, 5 Ca at 2.38–2.47 Å
Volume 170.3 Å³ per formula unit, formation energy -5.35 eV per formula unit